Relaxed crystal structures (computed, ±0.03 eV/atom)

### CsFeF3
Space group Pm-3m (No. 221), 5 atoms in the conventional cell
Cell: a = 4.241 Å
Cs ×1 at 0.5000 0.5000 0.5000; neighbours 12 F at 3.00 Å
Fe ×1 at 0.0000 0.0000 0.0000; neighbours 6 F at 2.12 Å
F ×3 at 0.5000 0.0000 0.0000; neighbours 2 Fe at 2.12 Å, 4 Cs at 3.00 Å
Volume 76.3 Å³ per formula unit, formation energy -2.708 eV/atom

---

### RbMgCO3F
Space group P-62m (No. 189), 21 atoms in the conventional cell
Cell: a = 8.977 Å, c = 3.902 Å
Rb ×3 at 0.0000 0.3850 0.0000; neighbours 10 O at 2.92–3.14 Å, 3 F at 3.04–3.09 Å
Mg ×3 at 0.0000 0.7214 0.5000; neighbours 2 F at 1.95 Å, 4 O at 1.99–2.17 Å
C ×2 at 0.6667 0.3333 0.5000; neighbours 3 O at 1.28 Å
C ×1 at 0.0000 0.0000 0.5000; neighbours 3 O at 1.28 Å
O ×6 at 0.7993 0.4837 0.5000; neighbours 1 C at 1.28 Å, 1 Mg at 1.99 Å, 4 Rb at 3.07–3.14 Å
O ×3 at 0.0000 0.1427 0.5000; neighbours 1 C at 1.28 Å, 2 Mg at 2.17 Å, 2 Rb at 2.92 Å
F ×3 at 0.7233 0.0000 0.0000; neighbours 2 Mg at 1.95 Å, 3 Rb at 3.04–3.09 Å
Volume 90.8 Å³ per formula unit, formation energy -2.533 eV/atom

---

### CaLaEuSbO6
Space group F-43m (No. 216), 40 atoms in the conventional cell
Cell: a = 8.212 Å
Ca ×4 at 0.0000 0.5000 0.5000; neighbours 6 O at 2.16 Å
La ×4 at 0.7500 0.7500 0.7500; neighbours 12 O at 2.91 Å
Eu ×4 at 0.7500 0.7500 0.2500; neighbours 12 O at 2.91 Å
Sb ×4 at 0.0000 0.0000 0.5000; neighbours 6 O at 1.94 Å
O ×24 at 0.7636 0.0000 0.5000; neighbours 1 Sb at 1.94 Å, 1 Ca at 2.16 Å, 2 Eu at 2.91 Å, 2 La at 2.91 Å
Volume 138.4 Å³ per formula unit, formation energy -2.843 eV/atom

---

### Na2Li5FeTi3P6O24
Space group P1 (No. 1), 41 atoms in the conventional cell
Cell: a = 8.379 Å, b = 8.400 Å, c = 8.925 Å, α = 62.71 °, β = 62.38 °, γ = 60.39 °
Na ×1 at 0.8969 0.0130 0.9664; neighbours 6 O at 2.29–2.93 Å
Na ×1 at 0.5063 0.4898 0.4875; neighbours 6 O at 2.52–2.88 Å
Li ×1 at 0.6541 0.2849 0.1546; neighbours 4 O at 1.87–2.10 Å
Li ×1 at 0.9202 0.6323 0.1682; neighbours 4 O at 1.90–2.13 Å
Li ×1 at 0.0834 0.3464 0.8504; neighbours 4 O at 1.93–2.01 Å
Li ×1 at 0.3560 0.7293 0.8414; neighbours 4 O at 1.94–2.17 Å
Li ×1 at 0.2750 0.9256 0.1339; neighbours 4 O at 1.91–2.12 Å
Ti ×1 at 0.8571 0.8571 0.4402; neighbours 6 O at 1.95–2.15 Å
Ti ×1 at 0.3650 0.3408 0.9519; neighbours 6 O at 1.91–2.12 Å
Ti ×1 at 0.1534 0.1422 0.5571; neighbours 6 O at 1.94–2.13 Å
Fe ×1 at 0.6571 0.6551 0.0411; neighbours 6 O at 2.03–2.21 Å
P ×1 at 0.9618 0.2386 0.2485; neighbours 4 O at 1.49–1.56 Å
P ×1 at 0.4559 0.0483 0.7495; neighbours 4 O at 1.50–1.55 Å
P ×1 at 0.7617 0.4555 0.7466; neighbours 4 O at 1.51–1.55 Å
P ×1 at 0.2504 0.5470 0.2447; neighbours 4 O at 1.50–1.57 Å
P ×1 at 0.5432 0.9572 0.2566; neighbours 4 O at 1.51–1.56 Å
P ×1 at 0.0504 0.7422 0.7595; neighbours 4 O at 1.50–1.55 Å
O ×1 at 0.0260 0.1525 0.4086; neighbours 1 P at 1.49 Å, 1 Ti at 2.01 Å
O ×1 at 0.8667 0.1166 0.2533; neighbours 1 P at 1.56 Å, 1 Li at 1.94 Å, 1 Ti at 2.06 Å, 1 Na at 2.93 Å
O ×1 at 0.8888 0.2625 0.7089; neighbours 1 P at 1.53 Å, 1 Ti at 2.01 Å, 1 Na at 2.29 Å
O ×1 at 0.6091 0.0218 0.5781; neighbours 1 P at 1.50 Å, 1 Ti at 2.02 Å
O ×1 at 0.5417 0.1547 0.1127; neighbours 1 P at 1.56 Å, 1 Li at 1.99 Å, 1 Ti at 2.08 Å, 1 Na at 2.51 Å
O ×1 at 0.8165 0.4443 0.2346; neighbours 1 P at 1.53 Å, 1 Li at 1.90 Å, 1 Fe at 2.21 Å, 1 Na at 2.52 Å
O ×1 at 0.4876 0.1749 0.8080; neighbours 1 P at 1.55 Å, 1 Ti at 1.91 Å, 1 Na at 2.87 Å
O ×1 at 0.7976 0.4382 0.9098; neighbours 1 P at 1.55 Å, 2 Li at 2.00–2.10 Å, 1 Fe at 2.15 Å
O ×1 at 0.8087 0.6192 0.5882; neighbours 1 P at 1.51 Å, 1 Ti at 1.95 Å
O ×1 at 0.2520 0.1523 0.7302; neighbours 1 P at 1.54 Å, 1 Li at 1.93 Å, 1 Ti at 2.11 Å
O ×1 at 0.8782 0.7506 0.9314; neighbours 1 P at 1.54 Å, 1 Li at 2.00 Å, 1 Fe at 2.03 Å, 1 Na at 2.45 Å
O ×1 at 0.5485 0.4911 0.7897; neighbours 1 P at 1.54 Å, 1 Li at 1.95 Å, 1 Ti at 2.06 Å, 1 Na at 2.88 Å
O ×1 at 0.4615 0.5093 0.2099; neighbours 1 P at 1.53 Å, 1 Li at 1.87 Å, 1 Fe at 2.11 Å, 1 Na at 2.60 Å
O ×1 at 0.1422 0.2271 0.0807; neighbours 1 P at 1.56 Å, 2 Li at 2.01–2.12 Å, 1 Ti at 2.12 Å
O ×1 at 0.7523 0.8515 0.2645; neighbours 1 P at 1.54 Å, 1 Li at 1.97 Å, 1 Ti at 2.15 Å, 1 Na at 2.39 Å
O ×1 at 0.1824 0.3991 0.4069; neighbours 1 P at 1.50 Å, 1 Ti at 2.02 Å
O ×1 at 0.2263 0.5418 0.0825; neighbours 1 P at 1.57 Å, 1 Ti at 2.04 Å, 2 Li at 2.13–2.17 Å
O ×1 at 0.4924 0.8402 0.2075; neighbours 1 P at 1.52 Å, 1 Li at 1.91 Å, 1 Fe at 2.15 Å, 1 Na at 2.85 Å
O ×1 at 0.1986 0.5345 0.7814; neighbours 1 P at 1.55 Å, 1 Li at 1.97 Å, 1 Ti at 2.09 Å, 1 Na at 2.71 Å
O ×1 at 0.4547 0.8568 0.8982; neighbours 1 P at 1.55 Å, 2 Li at 1.96–2.08 Å, 1 Fe at 2.13 Å
O ×1 at 0.4041 0.9902 0.4330; neighbours 1 P at 1.51 Å, 1 Ti at 1.94 Å
O ×1 at 0.1280 0.7517 0.2574; neighbours 1 P at 1.53 Å, 1 Li at 1.98 Å, 1 Ti at 2.12 Å
O ×1 at 0.1425 0.8723 0.7432; neighbours 1 P at 1.55 Å, 1 Li at 1.94 Å, 1 Ti at 2.13 Å, 1 Na at 2.36 Å
O ×1 at 0.9935 0.8030 0.5998; neighbours 1 P at 1.50 Å, 1 Ti at 1.99 Å
Volume 461.9 Å³ per formula unit, formation energy -2.686 eV/atom